Relaxed crystal structures (calculated, ±0.05 eV/atom)

### Ca2MgH4As2O10
Space group P2_1/c (No. 14), 38 atoms in the conventional cell
Cell: a = 5.781 Å, b = 12.880 Å, c = 5.602 Å, β = 107.71 °
Ca ×4 at 0.0630 0.1214 0.7345; neighbours 8 O at 2.35–3.06 Å
Mg ×2 at 0.5000 0.0000 0.5000; neighbours 6 O at 2.04–2.17 Å
As ×4 at 0.7167 0.3794 0.5688; neighbours 4 O at 1.66–1.70 Å
H ×4 at 0.6004 0.7938 0.4987; neighbours 1 O at 1.00 Å
H ×4 at 0.2018 0.3509 0.7979; neighbours 1 O at 0.98 Å
O ×4 at 0.7363 0.0363 0.8435; neighbours 1 As at 1.69 Å, 1 Mg at 2.05 Å, 2 Ca at 2.42–3.06 Å
O ×4 at 0.4438 0.1749 0.9972; neighbours 1 As at 1.66 Å, 1 Ca at 2.35 Å
O ×4 at 0.7784 0.4462 0.8421; neighbours 1 As at 1.70 Å, 1 Mg at 2.17 Å, 2 Ca at 2.47–2.52 Å
O ×4 at 0.6842 0.6373 0.0347; neighbours 2 H at 0.98–1.00 Å, 1 Mg at 2.04 Å, 1 Ca at 2.41 Å
O ×4 at 0.9428 0.2950 0.5778; neighbours 1 As at 1.69 Å, 2 Ca at 2.43–2.48 Å
Volume 198.7 Å³ per formula unit, formation energy -2.133 eV/atom

### K2Ag4Pd3N12O24
Space group P2_1/c (No. 14), 90 atoms in the conventional cell
Cell: a = 7.153 Å, b = 23.418 Å, c = 9.561 Å, β = 130.03 °
K ×4 at 0.8159 0.8633 0.9177; neighbours 10 O at 2.74–3.29 Å
Ag ×4 at 0.7575 0.4772 0.1250; neighbours 5 O at 2.35–2.72 Å
Ag ×4 at 0.9426 0.3180 0.8221; neighbours 5 O at 2.37–2.63 Å
Pd ×4 at 0.6507 0.6740 0.7708; neighbours 4 N at 2.01–2.04 Å
Pd ×2 at 0.5000 0.0000 0.0000; neighbours 4 N at 2.02 Å
N ×4 at 0.2803 0.9307 0.8997; neighbours 2 O at 1.23 Å, 1 Pd at 2.02 Å
N ×4 at 0.5184 0.4941 0.7195; neighbours 2 O at 1.23 Å, 1 Pd at 2.02 Å
N ×4 at 0.4000 0.7666 0.1987; neighbours 2 O at 1.23 Å, 1 Pd at 2.01 Å
N ×4 at 0.0940 0.3858 0.1572; neighbours 2 O at 1.24 Å, 1 Pd at 2.04 Å
N ×4 at 0.8081 0.7715 0.2086; neighbours 2 O at 1.23 Å, 1 Pd at 2.03 Å
N ×4 at 0.5043 0.3789 0.1604; neighbours 2 O at 1.23–1.24 Å, 1 Pd at 2.03 Å
O ×4 at 0.9153 0.3918 0.9938; neighbours 1 N at 1.24 Å, 1 Ag at 2.48 Å
O ×4 at 0.2983 0.4885 0.1308; neighbours 1 N at 1.23 Å, 1 Ag at 2.35 Å
O ×4 at 0.4525 0.7749 0.7984; neighbours 1 N at 1.24 Å, 1 Ag at 2.48 Å, 1 K at 2.92 Å
O ×4 at 0.8906 0.9144 0.2270; neighbours 1 N at 1.24 Å, 1 Ag at 2.43 Å, 1 K at 2.90 Å
O ×4 at 0.8073 0.2277 0.9477; neighbours 1 N at 1.23 Å, 1 K at 3.00 Å
O ×4 at 0.2963 0.9013 0.2147; neighbours 1 N at 1.24 Å, 1 Ag at 2.53 Å, 1 K at 2.85 Å
O ×4 at 0.6334 0.1161 0.0947; neighbours 1 N at 1.24 Å, 1 Ag at 2.41 Å, 1 K at 3.18 Å
O ×4 at 0.5989 0.6094 0.9993; neighbours 1 N at 1.23 Å, 1 K at 3.29 Å
O ×4 at 0.3481 0.4724 0.7040; neighbours 1 N at 1.24 Å, 1 Ag at 2.49 Å, 1 K at 2.74 Å
O ×4 at 0.0641 0.9345 0.8288; neighbours 1 N at 1.23 Å, 1 Ag at 2.72 Å, 1 K at 2.93 Å
O ×4 at 0.7593 0.7197 0.1882; neighbours 1 N at 1.24 Å, 1 Ag at 2.37 Å, 1 K at 2.76 Å
O ×4 at 0.0387 0.2886 0.3017; neighbours 1 N at 1.23 Å, 1 Ag at 2.63 Å, 1 K at 2.78 Å
Volume 613.2 Å³ per formula unit, formation energy -0.358 eV/atom

### YN3O9
Space group P2_1/c (No. 14), 52 atoms in the conventional cell
Cell: a = 10.927 Å, b = 6.093 Å, c = 9.546 Å, β = 92.90 °
Y ×4 at 0.2641 0.3215 0.7904; neighbours 10 O at 2.32–2.68 Å
N ×4 at 0.5072 0.6127 0.6710; neighbours 3 O at 1.23–1.26 Å
N ×4 at 0.7887 0.2711 0.6948; neighbours 3 O at 1.24–1.26 Å
N ×4 at 0.1167 0.2846 0.0316; neighbours 3 O at 1.22–1.30 Å
O ×4 at 0.5773 0.5700 0.7763; neighbours 1 N at 1.26 Å, 1 Y at 2.42 Å
O ×4 at 0.5471 0.7379 0.5800; neighbours 1 N at 1.25 Å, 1 Y at 2.41 Å
O ×4 at 0.4029 0.5357 0.6574; neighbours 1 N at 1.23 Å, 1 Y at 2.41 Å
O ×4 at 0.7213 0.1800 0.6015; neighbours 1 N at 1.26 Å, 1 Y at 2.42 Å
O ×4 at 0.8139 0.4690 0.6879; neighbours 1 N at 1.24 Å, 1 Y at 2.32 Å
O ×4 at 0.8315 0.1565 0.7937; neighbours 1 N at 1.25 Å, 1 Y at 2.41 Å
O ×4 at 0.2350 0.2683 0.0450; neighbours 1 N at 1.30 Å, 2 Y at 2.41–2.49 Å
O ×4 at 0.0735 0.3440 0.9154; neighbours 1 N at 1.24 Å, 1 Y at 2.46 Å
O ×4 at 0.0573 0.2396 0.1324; neighbours 1 N at 1.22 Å, 1 Y at 2.68 Å
Volume 158.7 Å³ per formula unit, formation energy -1.018 eV/atom

### La3H15I10O37
Space group Cc (No. 9), 260 atoms in the conventional cell
Cell: a = 12.228 Å, b = 21.159 Å, c = 13.090 Å, β = 90.02 °
La: neighbours 8 to 10 O at 2.43–2.80 Å
H: neighbours 1 O at 0.97–1.00 Å
I: neighbours 3 to 4 O at 1.78–2.45 Å
O: neighbours 0 to 2 H at 0.97–1.00 Å, 0 to 2 I at 1.78–2.45 Å, 0 to 1 La at 2.43–2.80 Å
Volume 846.7 Å³ per formula unit, formation energy -1.068 eV/atom

### Na3CaNb5Si3P6O36
Space group P3c1 (No. 158), 108 atoms in the conventional cell
Cell: a = 8.719 Å, c = 22.225 Å
Na ×2 at 0.3333 0.6667 0.5000; neighbours 6 O at 2.49–2.59 Å
Na ×2 at 0.0000 0.0000 0.8336; neighbours 6 O at 2.37–2.58 Å
Na ×2 at 0.6667 0.3333 0.1617; neighbours 6 O at 2.44–2.55 Å
Ca ×2 at 0.0000 0.0000 0.6954; neighbours 6 O at 2.22–2.31 Å
Nb ×2 at 0.3333 0.6667 0.3576; neighbours 6 O at 1.93–1.96 Å
Nb ×2 at 0.3333 0.6667 0.6452; neighbours 6 O at 1.93–2.00 Å
Nb ×2 at 0.0000 0.0000 0.9797; neighbours 6 O at 1.93–2.00 Å
Nb ×2 at 0.6667 0.3333 0.0149; neighbours 6 O at 1.90–2.01 Å
Nb ×2 at 0.6667 0.3333 0.3084; neighbours 6 O at 1.90–2.06 Å
Si ×6 at 0.9528 0.3274 0.9134; neighbours 4 O at 1.61–1.63 Å
P ×6 at 0.6115 0.6545 0.2525; neighbours 4 O at 1.48–1.57 Å
P ×6 at 0.2954 0.0023 0.5856; neighbours 4 O at 1.48–1.56 Å
O ×6 at 0.4823 0.6166 0.3047; neighbours 1 P at 1.53 Å, 1 Nb at 1.96 Å
O ×6 at 0.1446 0.6571 0.6938; neighbours 1 P at 1.57 Å, 1 Nb at 1.93 Å
O ×6 at 0.2322 0.0314 0.6437; neighbours 1 P at 1.48 Å, 1 Ca at 2.22 Å
O ×6 at 0.7994 0.9674 0.0321; neighbours 1 P at 1.55 Å, 1 Nb at 2.00 Å
O ×6 at 0.8682 0.3783 0.9690; neighbours 1 Si at 1.61 Å, 1 Nb at 1.90 Å
O ×6 at 0.4699 0.3060 0.3535; neighbours 1 Si at 1.63 Å, 1 Nb at 1.90 Å
O ×6 at 0.3227 0.4807 0.4078; neighbours 1 Si at 1.62 Å, 1 Nb at 1.93 Å, 1 Na at 2.59 Å
O ×6 at 0.3221 0.8379 0.5877; neighbours 1 P at 1.56 Å, 1 Nb at 2.00 Å, 1 Na at 2.49 Å
O ×6 at 0.0444 0.8234 0.7624; neighbours 1 P at 1.48 Å, 1 Ca at 2.31 Å, 1 Na at 2.37 Å
O ×6 at 0.9482 0.1439 0.9270; neighbours 1 Si at 1.61 Å, 1 Nb at 1.93 Å, 1 Na at 2.58 Å
O ×6 at 0.6874 0.1645 0.0711; neighbours 1 P at 1.54 Å, 1 Nb at 2.01 Å, 1 Na at 2.55 Å
O ×6 at 0.6361 0.4924 0.2469; neighbours 1 P at 1.54 Å, 1 Nb at 2.06 Å, 1 Na at 2.44 Å
Volume 731.6 Å³ per formula unit, formation energy -2.795 eV/atom

### KLaHfNbO6
Space group F-43m (No. 216), 40 atoms in the conventional cell
Cell: a = 8.101 Å
K ×4 at 0.7500 0.7500 0.2500; neighbours 12 O at 2.86 Å
La ×4 at 0.2500 0.7500 0.2500; neighbours 12 O at 2.86 Å
Hf ×4 at 0.5000 0.5000 0.5000; neighbours 6 O at 2.05 Å
Nb ×4 at 0.0000 0.5000 0.5000; neighbours 6 O at 2.00 Å
O ×24 at 0.7534 0.5000 0.5000; neighbours 1 Nb at 2.00 Å, 1 Hf at 2.05 Å, 2 La at 2.86 Å, 2 K at 2.86 Å
Volume 132.9 Å³ per formula unit, formation energy -3.182 eV/atom